## Crystal structure (computed, machine-learned potential, ±0.03 eV/atom)

### Ba2BiSbO6
Space group Pn-3 (No. 201), 40 atoms in the conventional cell, origin choice 2
Cell: a = 8.520 Å
Ba ×2 at 0.2500 0.2500 0.2500
Ba ×6 at 0.7500 0.7500 0.2500
Bi ×4 at 0.5000 0.5000 0.5000
Sb ×4 at 0.0000 0.0000 0.0000
O ×24 at 0.9852 0.0158 0.2320
Volume 154.6 Å³ per formula unit, formation energy -2.280 eV/atom
Same arrangement of atoms: Ba2TbCeO6, Ba2DyBiO6, Ba2CaWO6, Ba2LaBiO6